Crystal structures of V3H6O10 (computed, ±3 kcal/mol)

1) Pc, 194.4 Å³ per formula unit, energy above the lowest 0.0 kcal/mol; a = 4.763 Å, b = 9.110 Å, c = 8.963 Å, β = 90.5 °
   V: 4 to 5 O at 1.59–2.02 Å
   H: 1 O at 0.96–1.03 Å
   O: 0 to 2 V at 1.59–2.02 Å, 0 to 2 H at 0.96–1.03 Å

2) P1, 197.2 Å³ per formula unit, energy above the lowest 5.3 kcal/mol; a = 4.970 Å, b = 8.816 Å, c = 9.029 Å, α = 90.1 °, β = 91.7 °, γ = 94.4 °
   V: 4 to 5 O at 1.60–2.03 Å
   H: 1 O at 0.97–1.03 Å
   O: 0 to 2 V at 1.60–2.03 Å, 0 to 3 H at 0.97–1.03 Å

3) Pba2, 196.6 Å³ per formula unit, energy above the lowest 5.5 kcal/mol; a = 8.899 Å, b = 8.970 Å, c = 4.927 Å
   V: 4 to 5 O at 1.59–1.98 Å
   H: 1 O at 0.96–1.03 Å
   O: 0 to 2 V at 1.59–1.98 Å, 0 to 2 H at 0.96–1.03 Å

4) Pc, 214.5 Å³ per formula unit, energy above the lowest 5.3 kcal/mol; a = 5.456 Å, b = 8.825 Å, c = 8.917 Å, β = 92.2 °
   V: 4 to 5 O at 1.59–1.97 Å
   H: 1 O at 0.96–1.01 Å
   O: 0 to 2 V at 1.59–1.97 Å, 0 to 3 H at 0.96–1.01 Å

5) P1, 222.5 Å³ per formula unit, energy above the lowest 6.1 kcal/mol; a = 5.766 Å, b = 8.803 Å, c = 8.886 Å, α = 89.4 °, β = 85.1 °, γ = 81.9 °
   V: 4 to 5 O at 1.61–1.99 Å
   H: 1 O at 0.97–1.03 Å
   O: 0 to 2 V at 1.61–1.99 Å, 0 to 3 H at 0.97–1.03 Å

6) P4bm, 207.9 Å³ per formula unit, energy above the lowest 5.9 kcal/mol; a = 8.874 Å, c = 5.281 Å
   V: 4 to 5 O at 1.59–1.97 Å
   H: 1 O at 0.97–1.02 Å
   O: 0 to 2 H at 0.97–1.02 Å, 0 to 2 V at 1.59–1.97 Å

7) P1, 213.7 Å³ per formula unit, energy above the lowest 3.2 kcal/mol; a = 5.402 Å, b = 8.792 Å, c = 9.016 Å, α = 89.9 °, β = 87.6 °, γ = 87.8 °
   V: 4 to 5 O at 1.59–2.02 Å
   H: 1 O at 0.96–1.02 Å
   O: 0 to 2 V at 1.59–2.02 Å, 0 to 3 H at 0.96–1.02 Å